## Lowest-energy products of mixtures of solids, 0 K (computed, from a machine-learned potential)

La2Te3 + MnTe: no products of lower energy found
Cs2S + Tl: no products of lower energy found
PrI3 + Al: no products of lower energy found
EuBr3 + NdBr3: no products of lower energy found
ReF7 + TlF3: no products of lower energy found
OsBr4 + 2 Ni = Os + 2 NiBr2   -352 ± 13 kJ/mol